## Relaxed crystal structures (calculated, ±0.05 eV/atom)

MgEuCd2
Space group Fm-3m (No. 225), 16 atoms in the conventional cell
Cell: a = 7.371 Å
Eu ×4 at 0.0000 0.0000 0.0000
Mg ×4 at 0.0000 0.5000 0.0000
Cd ×8 at 0.2500 0.7500 0.7500
Volume 100.1 Å³ per formula unit, formation energy -0.259 eV/atom
Same arrangement of atoms: YbDyPt2, PmSmIn2, LaPrTl2, Li2CaTl

LiMnF3
Space group Pna2_1 (No. 33), 40 atoms in the conventional cell
Cell: a = 5.413 Å, b = 8.835 Å, c = 9.711 Å
Li ×4 at 0.1701 0.6679 0.0003
Li ×4 at 0.1325 0.3294 0.7772
Mn ×4 at 0.1404 0.9844 0.8099
Mn ×4 at 0.1429 0.6472 0.5755
F ×4 at 0.9913 0.8322 0.9414
F ×4 at 0.0227 0.4981 0.4289
F ×4 at 0.0511 0.1863 0.9366
F ×4 at 0.1964 0.3308 0.1740
F ×4 at 0.1833 0.6613 0.1973
F ×4 at 0.1910 0.9927 0.2033
Volume 58.1 Å³ per formula unit, formation energy -3.043 eV/atom

Sr3Ga2O6
Space group Pa-3 (No. 205), 264 atoms in the conventional cell
Cell: a = 16.054 Å
O ×24 at 0.2776 0.1235 0.0046
O ×24 at 0.4838 0.1308 0.2500
O ×24 at 0.2678 0.2805 0.1035
O ×24 at 0.2360 0.4025 0.2876
O ×24 at 0.3497 0.9627 0.9846
O ×24 at 0.1506 0.9875 0.9768
Ga ×24 at 0.2523 0.0121 0.0181
Ga ×24 at 0.2439 0.2343 0.0035
Sr ×4 at 0.0000 0.0000 0.0000
Sr ×4 at 0.5000 0.0000 0.0000
Sr ×8 at 0.2531 0.2531 0.2531
Sr ×8 at 0.3744 0.3744 0.3744
Sr ×24 at 0.1367 0.3740 0.1243
Sr ×24 at 0.3790 0.3853 0.1242
Volume 172.4 Å³ per formula unit, formation energy -2.803 eV/atom

---

## Relaxed crystal structure (±0.03 eV/atom)

Li2TiV3O8
Space group P2_12_12_1 (No. 19), 56 atoms in the conventional cell
Cell: a = 8.163 Å, b = 8.340 Å, c = 8.345 Å
Li ×4 at 0.2506 0.7493 0.2514; neighbours 4 O at 1.95–1.98 Å
Li ×4 at 0.0051 0.5053 0.0012; neighbours 4 O at 1.95 Å
Ti ×4 at 0.1199 0.3764 0.3763; neighbours 6 O at 1.92–2.01 Å, 1 V at 2.89 Å
V ×4 at 0.1373 0.1262 0.1244; neighbours 6 O at 1.81–2.02 Å, 2 V at 2.84 Å
V ×4 at 0.1278 0.8783 0.8756; neighbours 6 O at 1.97–2.06 Å, 1 V at 2.84 Å, 1 Ti at 2.89 Å
V ×4 at 0.1250 0.6257 0.6226; neighbours 6 O at 1.97–2.06 Å, 1 V at 2.84 Å
O ×4 at 0.1339 0.3614 0.1361; neighbours 1 Li at 1.95 Å, 2 V at 1.96 Å, 1 Ti at 2.01 Å
O ×4 at 0.1309 0.1403 0.3607; neighbours 1 Li at 1.96 Å, 1 Ti at 1.98 Å, 2 V at 1.98 Å
O ×4 at 0.1411 0.8723 0.6292; neighbours 3 V at 1.81–2.06 Å, 1 Li at 1.96 Å
O ×4 at 0.1150 0.8893 0.1189; neighbours 1 Ti at 1.92 Å, 1 Li at 1.95 Å, 2 V at 1.99–2.04 Å
O ×4 at 0.1398 0.6386 0.8590; neighbours 1 Li at 1.96 Å, 1 Ti at 1.97 Å, 2 V at 1.98–2.01 Å
O ×4 at 0.1162 0.1134 0.8897; neighbours 1 Li at 1.96 Å, 3 V at 1.97 Å
O ×4 at 0.1138 0.3816 0.6075; neighbours 1 Ti at 1.93 Å, 1 Li at 1.96 Å, 2 V at 1.98–2.04 Å
O ×4 at 0.1090 0.6102 0.3846; neighbours 1 Ti at 1.95 Å, 1 Li at 1.98 Å, 2 V at 1.99–2.02 Å
Volume 142.0 Å³ per formula unit, formation energy -2.693 eV/atom